Solid-state reactions, energies at 0 K (calculated, from a machine-learned potential)

NaI + AgCl → NaCl + AgI   -0.60 ± 0.03 eV
2 LiI + BaO → Li2O + BaI2   -1.18 ± 0.1 eV
K2S + ZnSe → K2Se + ZnS   -0.33 ± 0.15 eV

Mg3N2 + 2 ScI3 → 3 MgI2 + 2 ScN
Formation energies (kJ/mol): Mg3N2 -437.5; ScI3 -501.3; MgI2 -367.5; ScN -412.1.
ΔE = 3×(-367.5) + 2×(-412.1) − 1×(-437.5) − 2×(-501.3) ≈ -487 ± 40 kJ/mol

BeTe + CaSe → BeSe + CaTe
Formation energies (kJ/mol): BeTe -108; CaSe -447; BeSe -203; CaTe -366.
ΔE = 1×(-203) + 1×(-366) − 1×(-108) − 1×(-447) = -14 ± 12 kJ/mol

AlCl3 + YI3 → AlI3 + YCl3
Formation energies (kJ/mol): AlCl3 -711; YI3 -631; AlI3 -303; YCl3 -1018.
ΔE = 1×(-303) + 1×(-1018) − 1×(-711) − 1×(-631) = 21 ± 6 kJ/mol

ScCl3 + YN → ScN + YCl3
Formation energies (kJ/mol): ScCl3 -951; YN -372; ScN -412; YCl3 -1018.
ΔE = 1×(-412) + 1×(-1018) − 1×(-951) − 1×(-372) = -107 ± 20 kJ/mol

Mg3N2 + Y2O3 ⟶ 3 MgO + 2 YN
Formation energies (kJ/mol): Mg3N2 -438; Y2O3 -1924; MgO -604; YN -372.
ΔE = 3×(-604) + 2×(-372) − 1×(-438) − 1×(-1924) = -194 ± 30 kJ/mol

6 LiI + Lu2S3 ⟶ 3 Li2S + 2 LuI3
Formation energies (kJ/mol): LiI -272.1; Lu2S3 -1127.9; Li2S -447.1; LuI3 -557.7.
ΔE = 3×(-447.1) + 2×(-557.7) − 6×(-272.1) − 1×(-1127.9) ≈ 304 ± 40 kJ/mol

3 Na2Se + Al2Te3 ⟶ 3 Na2Te + Al2Se3
Formation energies (kJ/mol): Na2Se -367.1; Al2Te3 -272.8; Na2Te -321.5; Al2Se3 -508.5.
ΔE = 3×(-321.5) + 1×(-508.5) − 3×(-367.1) − 1×(-272.8) ≈ -99 ± 40 kJ/mol